Mixtures of solids and their lowest-energy products at 0 K (calculated, machine-learned potential)

Li2O + CO2 -> Li2CO3   -199 ± 10 kJ/mol
3 ZnF2 + 2 La -> 3 Zn + 2 LaF3   -1132 ± 20 kJ/mol

---

Solid-state reactions, energies at 0 K

3 Li2O + Gd2Te3 → 3 Li2Te + Gd2O3
Formation energies (kJ/mol): Li2O -601; Gd2Te3 -791; Li2Te -348; Gd2O3 -1839.
ΔE = 3×(-348) + 1×(-1839) − 3×(-601) − 1×(-791) = -289 ± 40 kJ/mol

2 CsBr + MgSe → Cs2Se + MgBr2
Formation energies (kJ/mol): CsBr -400; MgSe -294; Cs2Se -374; MgBr2 -512.
ΔE = 1×(-374) + 1×(-512) − 2×(-400) − 1×(-294) = 208 ± 17 kJ/mol

2 LiBr + Rb2Te → Li2Te + 2 RbBr
Formation energies (kJ/mol): LiBr -345; Rb2Te -340; Li2Te -348; RbBr -389.
ΔE = 1×(-348) + 2×(-389) − 2×(-345) − 1×(-340) = -96 ± 20 kJ/mol

Cs2O + BeCl2 → 2 CsCl + BeO
Formation energies (kJ/mol): Cs2O -339; BeCl2 -501; CsCl -444; BeO -611.
ΔE = 2×(-444) + 1×(-611) − 1×(-339) − 1×(-501) = -659 ± 10 kJ/mol

Be3N2 + 3 CdF2 → 3 BeF2 + Cd3N2
Formation energies (kJ/mol): Be3N2 -600.99; CdF2 -705.43; BeF2 -1035.07; Cd3N2 228.45.
ΔE = 3×(-1035.07) + 1×(228.45) − 1×(-600.99) − 3×(-705.43) ≈ -159 ± 50 kJ/mol

BeSe + SrO → BeO + SrSe
Formation energies (kJ/mol): BeSe -203; SrO -593; BeO -611; SrSe -459.
ΔE = 1×(-611) + 1×(-459) − 1×(-203) − 1×(-593) = -274 ± 12 kJ/mol